# Relaxed crystal structure (computed, ±0.7 kcal/mol per atom)

SrLa2O4
Space group Cmcm (No. 63), 28 atoms in the conventional cell
Cell: a = 3.545 Å, b = 11.847 Å, c = 11.471 Å
Sr ×4 at 0.0000 0.1131 0.2500
La ×8 at 0.0000 0.3682 0.4249
O ×4 at 0.5000 0.5000 0.0000
O ×4 at 0.0000 0.4704 0.2500
O ×8 at 0.0000 0.2665 0.6118
Volume 120.4 Å³ per formula unit, formation energy -556 kcal/mol

# Relaxed crystal structure (±3 kJ/mol per atom)

### ZnMnTi2O6
Space group R3 (No. 146), 30 atoms in the conventional cell
Cell: a = 5.093 Å, c = 14.028 Å
Ti ×3 at 0.6667 0.3333 0.1865; neighbours 6 O at 1.86–2.09 Å
Ti ×3 at 0.0000 0.0000 0.1466; neighbours 6 O at 1.88–2.07 Å
Mn ×3 at 0.3333 0.6667 0.3068; neighbours 6 O at 2.09–2.25 Å
Zn ×3 at 0.3333 0.6667 0.0279; neighbours 6 O at 2.03–2.25 Å
O ×9 at 0.9643 0.6517 0.0883; neighbours 2 Ti at 1.88–2.09 Å, 1 Zn at 2.03 Å, 1 Mn at 2.25 Å
O ×9 at 0.7147 0.6831 0.2447; neighbours 2 Ti at 1.86–2.07 Å, 1 Mn at 2.09 Å, 1 Zn at 2.25 Å
Volume 105.0 Å³ per formula unit, formation energy -2687 kJ/mol